# Crystal structures (computed, from a machine-learned potential, ±3 kJ/mol per atom)

Ca2AlSbO5
Space group Cc (No. 9), 36 atoms in the conventional cell
Cell: a = 15.583 Å, b = 5.810 Å, c = 5.509 Å, β = 105.60 °
Ca ×4 at 0.3770 0.2727 0.1771; neighbours 7 O at 2.25–2.97 Å
Ca ×4 at 0.1209 0.7762 0.3901; neighbours 6 O at 2.22–3.14 Å
Al ×4 at 0.4908 0.8119 0.2574; neighbours 4 O at 1.71–1.84 Å
Sb ×4 at 0.2533 0.2329 0.5389; neighbours 5 O at 2.01–2.32 Å
O ×4 at 0.0028 0.4339 0.5684; neighbours 2 Al at 1.82–1.84 Å, 3 Ca at 2.50–3.05 Å
O ×4 at 0.3849 0.3308 0.6486; neighbours 1 Al at 1.80 Å, 1 Sb at 2.06 Å, 3 Ca at 2.31–2.97 Å
O ×4 at 0.0627 0.1110 0.1964; neighbours 1 Al at 1.71 Å, 2 Ca at 2.22–2.29 Å
O ×4 at 0.2397 0.4060 0.2056; neighbours 2 Sb at 2.05–2.32 Å, 2 Ca at 2.32–2.42 Å
O ×4 at 0.3070 0.9784 0.3795; neighbours 2 Sb at 2.01–2.21 Å, 3 Ca at 2.25–3.14 Å
Volume 120.1 Å³ per formula unit, formation energy -2368 kJ/mol

CaScAlSiO6
Space group C2 (No. 5), 40 atoms in the conventional cell
Cell: a = 9.868 Å, b = 8.962 Å, c = 5.442 Å, β = 105.86 °
Ca ×2 at 0.0000 0.3104 0.5000; neighbours 8 O at 2.38–2.69 Å
Ca ×2 at 0.0000 0.6856 0.0000; neighbours 8 O at 2.33–2.65 Å
Sc ×2 at 0.0000 0.9045 0.5000; neighbours 6 O at 1.99–2.17 Å
Sc ×2 at 0.0000 0.0958 0.0000; neighbours 6 O at 2.05–2.20 Å
Al ×4 at 0.2111 0.5928 0.5182; neighbours 4 O at 1.71–1.79 Å
Si ×4 at 0.7928 0.4086 0.9842; neighbours 4 O at 1.61–1.65 Å
O ×4 at 0.3941 0.5924 0.6180; neighbours 1 Al at 1.74 Å, 2 Sc at 2.06–2.17 Å, 1 Ca at 2.38 Å
O ×4 at 0.6206 0.4117 0.8957; neighbours 1 Si at 1.63 Å, 2 Sc at 2.16–2.20 Å, 1 Ca at 2.49 Å
O ×4 at 0.1298 0.7583 0.4081; neighbours 1 Al at 1.71 Å, 1 Sc at 1.99 Å, 1 Ca at 2.33 Å
O ×4 at 0.8608 0.2478 0.0744; neighbours 1 Si at 1.61 Å, 1 Sc at 2.05 Å, 1 Ca at 2.41 Å
O ×4 at 0.1459 0.5165 0.7650; neighbours 1 Si at 1.65 Å, 1 Al at 1.78 Å, 2 Ca at 2.54–2.65 Å
O ×4 at 0.8529 0.4737 0.7536; neighbours 1 Si at 1.63 Å, 1 Al at 1.79 Å, 2 Ca at 2.54–2.69 Å
Volume 115.7 Å³ per formula unit, formation energy -3465 kJ/mol

Ca2AlSi2O7
Space group Cm (No. 8), 48 atoms in the conventional cell
Cell: a = 10.928 Å, b = 10.820 Å, c = 4.948 Å, β = 90.84 °
Ca ×4 at 0.5093 0.6517 0.4952; neighbours 8 O at 2.25–2.95 Å
Ca ×2 at 0.6643 0.0000 0.5050; neighbours 8 O at 2.32–2.71 Å
Ca ×2 at 0.8380 0.5000 0.5183; neighbours 8 O at 2.51–2.92 Å
Al ×4 at 0.2469 0.7479 0.9968; neighbours 4 O at 1.74–1.79 Å
Si ×4 at 0.9973 0.6413 0.0489; neighbours 4 O at 1.59–1.67 Å
Si ×2 at 0.7102 0.5000 0.0104; neighbours 3 O at 1.64–1.73 Å
Si ×2 at 0.8573 0.0000 0.9401; neighbours 4 O at 1.58–1.66 Å
O ×2 at 0.9864 0.0000 0.8024; neighbours 1 Si at 1.58 Å, 2 Ca at 2.25 Å
O ×2 at 0.5077 0.0000 0.1832; neighbours 2 Si at 1.67 Å, 2 Ca at 2.32–2.51 Å
O ×4 at 0.6946 0.3728 0.7992; neighbours 1 Si at 1.73 Å, 1 Al at 1.76 Å, 2 Ca at 2.52 Å
O ×4 at 0.7823 0.1189 0.8035; neighbours 1 Si at 1.66 Å, 1 Al at 1.74 Å, 2 Ca at 2.33–2.95 Å
O ×4 at 0.3840 0.7827 0.1847; neighbours 1 Si at 1.64 Å, 1 Al at 1.79 Å, 2 Ca at 2.49–2.92 Å
O ×4 at 0.6202 0.7975 0.1948; neighbours 1 Si at 1.65 Å, 1 Al at 1.78 Å, 2 Ca at 2.49–2.71 Å
O ×4 at 0.9982 0.6396 0.7271; neighbours 1 Si at 1.59 Å, 3 Ca at 2.52–2.62 Å
O ×2 at 0.6239 0.5000 0.2776; neighbours 1 Si at 1.64 Å, 3 Ca at 2.34–2.61 Å
O ×2 at 0.8484 0.0000 0.2628; neighbours 1 Si at 1.60 Å, 3 Ca at 2.36–2.65 Å
Volume 146.3 Å³ per formula unit, formation energy -3754 kJ/mol

CaAl2Si6O21
Space group P2_1 (No. 4), 60 atoms in the conventional cell
Cell: a = 7.259 Å, b = 16.650 Å, c = 7.290 Å, β = 109.12 °
Ca ×2 at 0.9397 0.7465 0.3458; neighbours 8 O at 2.38–2.96 Å
Al ×2 at 0.5728 0.6284 0.2442; neighbours 4 O at 1.70–1.79 Å
Al ×2 at 0.2167 0.8943 0.5720; neighbours 4 O at 1.72–1.78 Å
Si ×2 at 0.6006 0.9517 0.8720; neighbours 4 O at 1.59–1.64 Å
Si ×2 at 0.6350 0.6408 0.8461; neighbours 4 O at 1.60–1.62 Å
Si ×2 at 0.4625 0.7567 0.4914; neighbours 4 O at 1.59–1.63 Å
Si ×2 at 0.8835 0.5711 0.6253; neighbours 4 O at 1.60–1.63 Å
Si ×2 at 0.7824 0.8905 0.5908; neighbours 4 O at 1.60–1.62 Å
Si ×2 at 0.2967 0.5152 0.7314; neighbours 4 O at 1.58–1.61 Å
O ×2 at 0.4371 0.5434 0.1887; neighbours 1 Si at 1.59 Å, 1 Al at 1.70 Å
O ×2 at 0.6772 0.6658 0.0705; neighbours 1 Si at 1.62 Å, 1 Al at 1.79 Å, 1 Ca at 2.64 Å
O ×2 at 0.4290 0.6971 0.3132; neighbours 1 Si at 1.59 Å, 1 Al at 1.73 Å
O ×2 at 0.7979 0.6312 0.4403; neighbours 1 Si at 1.63 Å, 1 Al at 1.78 Å, 1 Ca at 2.38 Å
O ×2 at 0.7711 0.9088 0.8028; neighbours 2 Si at 1.60–1.64 Å
O ×2 at 0.4034 0.9013 0.7890; neighbours 1 Si at 1.60 Å, 1 Al at 1.72 Å
O ×2 at 0.6992 0.9475 0.1087; neighbours 2 Si at 1.61–1.64 Å
O ×2 at 0.5337 0.7138 0.7028; neighbours 2 Si at 1.61 Å
O ×2 at 0.8293 0.6098 0.8061; neighbours 2 Si at 1.62 Å
O ×2 at 0.4941 0.5645 0.8008; neighbours 2 Si at 1.58 Å
O ×2 at 0.6376 0.8175 0.4874; neighbours 2 Si at 1.62 Å, 1 Ca at 2.96 Å
O ×2 at 0.2596 0.8043 0.4593; neighbours 1 Si at 1.62 Å, 1 Al at 1.78 Å, 1 Ca at 2.40 Å
O ×2 at 0.1849 0.9808 0.4321; neighbours 1 Si at 1.60 Å, 1 Al at 1.74 Å
O ×2 at 0.1194 0.5780 0.6921; neighbours 2 Si at 1.61 Å
O ×2 at 0.9903 0.8600 0.5843; neighbours 1 Si at 1.61 Å, 1 Al at 1.77 Å, 1 Ca at 2.51 Å
O ×2 at 0.7167 0.9712 0.4678; neighbours 2 Si at 1.60 Å
O ×2 at 0.0373 0.7635 0.0364; neighbours 1 O at 1.28 Å, 1 Ca at 2.59 Å
O ×2 at 0.6242 0.8084 0.1433; neighbours 1 Ca at 2.50 Å
O ×2 at 0.1423 0.8206 0.0067; neighbours 2 O at 1.25–1.28 Å
O ×2 at 0.0762 0.6150 0.2565; neighbours 1 Ca at 2.57 Å
O ×2 at 0.1443 0.8846 0.0962; neighbours 1 O at 1.25 Å
Volume 416.2 Å³ per formula unit, formation energy -7209 kJ/mol

CaAl2Si2O12
Space group P2_1 (No. 4), 68 atoms in the conventional cell
Cell: a = 8.996 Å, b = 10.110 Å, c = 10.317 Å, β = 91.26 °
Ca ×2 at 0.7393 0.4335 0.9826; neighbours 9 O at 2.33–3.13 Å
Ca ×2 at 0.2632 0.5799 0.5164; neighbours 8 O at 2.33–2.87 Å
Al ×2 at 0.4103 0.3821 0.0866; neighbours 4 O at 1.72–1.80 Å
Al ×2 at 0.5926 0.6279 0.4139; neighbours 4 O at 1.72–1.80 Å
Al ×2 at 0.9209 0.6755 0.1177; neighbours 4 O at 1.71–1.76 Å
Al ×2 at 0.0769 0.3386 0.3818; neighbours 4 O at 1.71–1.76 Å
Si ×2 at 0.0655 0.3809 0.0853; neighbours 4 O at 1.60–1.65 Å
Si ×2 at 0.9344 0.6328 0.4157; neighbours 4 O at 1.60–1.65 Å
Si ×2 at 0.5746 0.6719 0.1095; neighbours 4 O at 1.59–1.64 Å
Si ×2 at 0.4276 0.3386 0.3892; neighbours 4 O at 1.60–1.64 Å
O ×2 at 0.4375 0.3097 0.2375; neighbours 1 Si at 1.60 Å, 1 Al at 1.73 Å
O ×2 at 0.5714 0.6983 0.2616; neighbours 1 Si at 1.59 Å, 1 Al at 1.73 Å
O ×2 at 0.2299 0.4258 0.0494; neighbours 1 Si at 1.60 Å, 1 Al at 1.72 Å
O ×2 at 0.7722 0.5860 0.4561; neighbours 1 Si at 1.60 Å, 1 Al at 1.72 Å
O ×2 at 0.0587 0.3024 0.2200; neighbours 1 Si at 1.60 Å, 1 Al at 1.71 Å
O ×2 at 0.9337 0.7104 0.2800; neighbours 1 Si at 1.60 Å, 1 Al at 1.71 Å
O ×2 at 0.2596 0.1659 0.9500; neighbours 1 Si at 1.63 Å, 1 Al at 1.76 Å, 1 Ca at 2.45 Å
O ×2 at 0.7402 0.8462 0.5554; neighbours 1 Si at 1.63 Å, 1 Al at 1.76 Å, 1 Ca at 2.48 Å
O ×2 at 0.5209 0.5232 0.0725; neighbours 1 Si at 1.62 Å, 1 Al at 1.75 Å, 1 Ca at 2.37 Å
O ×2 at 0.4806 0.4878 0.4256; neighbours 1 Si at 1.62 Å, 1 Al at 1.74 Å, 1 Ca at 2.38 Å
O ×2 at 0.5136 0.2888 0.9704; neighbours 1 Si at 1.64 Å, 1 Al at 1.80 Å, 1 Ca at 2.50 Å
O ×2 at 0.4869 0.7228 0.5274; neighbours 1 Si at 1.64 Å, 1 Al at 1.80 Å, 1 Ca at 2.48 Å
O ×2 at 0.9804 0.2925 0.9719; neighbours 1 Si at 1.65 Å, 1 Al at 1.75 Å, 1 Ca at 2.60 Å
O ×2 at 0.0214 0.7230 0.5266; neighbours 1 Si at 1.65 Å, 1 Al at 1.75 Å, 1 Ca at 2.62 Å
O ×2 at 0.9558 0.5084 0.0870; neighbours 1 Si at 1.62 Å, 1 Al at 1.75 Å, 1 Ca at 2.33 Å
O ×2 at 0.0460 0.5065 0.4121; neighbours 1 Si at 1.62 Å, 1 Al at 1.75 Å, 1 Ca at 2.33 Å
O ×2 at 0.4451 0.4823 0.7279; neighbours 1 O at 1.20 Å, 1 Ca at 2.87 Å
O ×2 at 0.8792 0.5014 0.7624; neighbours 1 O at 1.20 Å, 1 Ca at 2.71 Å
O ×2 at 0.0100 0.4993 0.7416; neighbours 1 O at 1.20 Å
O ×2 at 0.2469 0.6984 0.7496; neighbours 1 O at 1.20 Å, 1 Ca at 2.69 Å
O ×2 at 0.7507 0.2011 0.7954; neighbours 1 O at 1.20 Å, 1 Ca at 3.04 Å
O ×2 at 0.5759 0.4947 0.7498; neighbours 1 O at 1.20 Å, 1 Ca at 2.86 Å
O ×2 at 0.7496 0.1676 0.1380; neighbours 1 O at 1.20 Å, 1 Ca at 3.13 Å
O ×2 at 0.2578 0.7391 0.3150; neighbours 1 O at 1.20 Å, 1 Ca at 2.63 Å
Volume 234.5 Å³ per formula unit, formation energy -4126 kJ/mol

CaAl2Si4O15
Space group P-1 (No. 2), 44 atoms in the conventional cell
Cell: a = 7.360 Å, b = 9.837 Å, c = 9.840 Å, α = 83.45 °, β = 75.64 °, γ = 75.57 °
Ca ×2 at 0.2880 0.7502 0.7487; neighbours 6 O at 2.27–2.82 Å
Al ×2 at 0.2719 0.4371 0.8251; neighbours 4 O at 1.71–1.79 Å
Al ×2 at 0.2708 0.8251 0.4364; neighbours 4 O at 1.71–1.79 Å
Si ×2 at 0.6901 0.4594 0.6959; neighbours 4 O at 1.58–1.64 Å
Si ×2 at 0.6890 0.6959 0.4592; neighbours 4 O at 1.58–1.64 Å
Si ×2 at 0.8577 0.6199 0.8538; neighbours 4 O at 1.59–1.63 Å
Si ×2 at 0.8563 0.8542 0.6196; neighbours 4 O at 1.59–1.63 Å
O ×2 at 0.7420 0.5473 0.5471; neighbours 2 Si at 1.62 Å
O ×2 at 0.2760 0.3249 0.7032; neighbours 1 Si at 1.58 Å, 1 Al at 1.71 Å
O ×2 at 0.2741 0.7027 0.3255; neighbours 1 Si at 1.58 Å, 1 Al at 1.71 Å
O ×2 at 0.0894 0.5966 0.8338; neighbours 1 Si at 1.63 Å, 1 Al at 1.79 Å, 1 Ca at 2.31 Å
O ×2 at 0.0879 0.8349 0.5953; neighbours 1 Si at 1.63 Å, 1 Al at 1.79 Å, 1 Ca at 2.31 Å
O ×2 at 0.8197 0.4830 0.7985; neighbours 2 Si at 1.62 Å
O ×2 at 0.8175 0.7992 0.4827; neighbours 2 Si at 1.62 Å
O ×2 at 0.7436 0.6469 0.0114; neighbours 1 Si at 1.59 Å, 1 Al at 1.71 Å
O ×2 at 0.7401 0.0115 0.6473; neighbours 1 Si at 1.59 Å, 1 Al at 1.71 Å
O ×2 at 0.7809 0.7570 0.7568; neighbours 2 Si at 1.63 Å
O ×2 at 0.4640 0.5247 0.7691; neighbours 1 Si at 1.64 Å, 1 Al at 1.78 Å, 1 Ca at 2.29 Å
O ×2 at 0.4628 0.7688 0.5244; neighbours 1 Si at 1.64 Å, 1 Al at 1.78 Å, 1 Ca at 2.27 Å
O ×2 at 0.1447 0.0052 0.8593; neighbours 1 O at 1.27 Å, 1 Ca at 2.71 Å
O ×2 at 0.5796 0.0893 0.0937; neighbours 1 O at 1.27 Å, 1 Ca at 2.82 Å
O ×2 at 0.7202 0.9835 0.0859; neighbours 2 O at 1.27 Å
Volume 333.7 Å³ per formula unit, formation energy -5876 kJ/mol